Q7Pt3 (P6_3mc), Q = La, Ce, Pr, Nd and Sm (calculated, ±0.05 eV/atom)

compound  a (Å)   c (Å)  volume per formula unit (Å³)  Q–Pt distance (Å)  energy of formation (eV/atom)
La7Pt3    10.343  6.493  300.8                         2.96               -0.681
Ce7Pt3    10.147  6.293  280.6                         2.91               -0.713
Pr7Pt3    10.122  6.317  280.3                         2.92               -0.726
Nd7Pt3    10.073  6.287  276.2                         2.91               -0.740
Sm7Pt3    9.994   6.220  269.0                         2.89               -0.767

* * *

ZPt2 (Fd-3m), Z = Sm, Eu, Ho and Er (±5 kJ/mol per atom)

compound,a (Å),volume per formula unit (Å³),Z–Pt distance (Å),energy of formation (kJ/mol)
SmPt2,7.639,55.7,3.17,-321
EuPt2,7.706,57.2,3.19,-256
HoPt2,7.569,54.2,3.14,-326
ErPt2,7.556,53.9,3.13,-325

* * *

XPt (R-3m), X = Cr, Mn, Co, Ni and Cu (±1.2 kcal/mol per atom)

| compound | a (Å) | c (Å) | volume per formula unit (Å³) | X–Pt distance (Å) | energy of formation (kcal/mol) |
| --- | --- | --- | --- | --- | --- |
| CrPt | 2.732 | 13.052 | 28.1 | 2.69 | -5 |
| MnPt | 2.833 | 12.811 | 29.7 | 2.69 | -17 |
| CoPt | 2.679 | 12.779 | 26.5 | 2.63 | -4 |
| NiPt | 2.685 | 12.589 | 26.2 | 2.61 | -5 |
| CuPt | 2.696 | 12.798 | 26.9 | 2.64 | -8 |

* * *

J3Pt4 (R-3), J = La, Ce, Pr, Nd, Sm, Tb, Dy, Ho, Er and Tm (±0.05 eV per atom)

{"compound": "La3Pt4", "a (Å)": "13.826", "c (Å)": "5.768", "volume per formula unit (Å³)": "159.2", "J–Pt distance (Å)": "2.92", "energy of formation (eV per formula unit)": "-7.12"}
{"compound": "Ce3Pt4", "a (Å)": "13.582", "c (Å)": "5.718", "volume per formula unit (Å³)": "152.2", "J–Pt distance (Å)": "2.89", "energy of formation (eV per formula unit)": "-7.75"}
{"compound": "Pr3Pt4", "a (Å)": "13.565", "c (Å)": "5.718", "volume per formula unit (Å³)": "151.9", "J–Pt distance (Å)": "2.89", "energy of formation (eV per formula unit)": "-7.59"}
{"compound": "Nd3Pt4", "a (Å)": "13.490", "c (Å)": "5.700", "volume per formula unit (Å³)": "149.7", "J–Pt distance (Å)": "2.88", "energy of formation (eV per formula unit)": "-7.65"}
{"compound": "Sm3Pt4", "a (Å)": "13.349", "c (Å)": "5.673", "volume per formula unit (Å³)": "145.9", "J–Pt distance (Å)": "2.86", "energy of formation (eV per formula unit)": "-7.78"}
{"compound": "Tb3Pt4", "a (Å)": "13.164", "c (Å)": "5.646", "volume per formula unit (Å³)": "141.2", "J–Pt distance (Å)": "2.83", "energy of formation (eV per formula unit)": "-8.08"}
{"compound": "Dy3Pt4", "a (Å)": "13.095", "c (Å)": "5.632", "volume per formula unit (Å³)": "139.4", "J–Pt distance (Å)": "2.83", "energy of formation (eV per formula unit)": "-8.26"}
{"compound": "Ho3Pt4", "a (Å)": "13.035", "c (Å)": "5.620", "volume per formula unit (Å³)": "137.8", "J–Pt distance (Å)": "2.82", "energy of formation (eV per formula unit)": "-8.36"}
{"compound": "Er3Pt4", "a (Å)": "12.982", "c (Å)": "5.612", "volume per formula unit (Å³)": "136.5", "J–Pt distance (Å)": "2.81", "energy of formation (eV per formula unit)": "-8.41"}
{"compound": "Tm3Pt4", "a (Å)": "12.932", "c (Å)": "5.604", "volume per formula unit (Å³)": "135.3", "J–Pt distance (Å)": "2.81", "energy of formation (eV per formula unit)": "-8.38"}

* * *

Z5Pt3 (P6_3/mcm), Z = Tb, Dy, Ho, Er, Tm, Yb and Lu (±5 kJ/mol per atom)

compound	a (Å)	c (Å)	volume per formula unit (Å³)	Z–Pt distance (Å)	energy of formation (kJ/mol)
Tb5Pt3	8.427	6.122	188.2	2.91	-737
Dy5Pt3	8.386	6.082	185.2	2.89	-761
Ho5Pt3	8.355	6.053	183.0	2.88	-775
Er5Pt3	8.330	6.029	181.1	2.88	-783
Tm5Pt3	8.316	5.995	179.5	2.87	-787
Yb5Pt3	8.409	6.145	188.2	2.89	-621
Lu5Pt3	8.238	5.946	174.7	2.86	-787

* * *

MPt (Cmcm), M = La, Ce, Pr and Nd (±0.05 eV per atom)

| compound | a (Å) | b (Å) | c (Å) | M–Pt distance (Å) | energy of formation (eV per formula unit) |
| --- | --- | --- | --- | --- | --- |
| LaPt | 3.967 | 11.087 | 4.510 | 3.05 | −2.14 |
| CePt | 3.891 | 10.979 | 4.434 | 3.00 | −2.26 |
| PrPt | 3.894 | 10.864 | 4.458 | 2.98 | −2.25 |
| NdPt | 3.860 | 10.822 | 4.446 | 2.97 | −2.27 |

* * *

Q3Pt (Pnma), Q = Gd, Tb, Dy, Ho, Er, Tm and Lu (±0.05 eV/atom)

compound  a (Å)  b (Å)  c (Å)  volume per formula unit (Å³)  Q–Pt distance (Å)  formation energy (eV/atom)
Gd3Pt     7.189  9.618  6.407  110.8                         2.85               -0.642
Tb3Pt     7.109  9.518  6.372  107.8                         2.82               -0.666
Dy3Pt     7.077  9.406  6.352  105.7                         2.80               -0.686
Ho3Pt     7.048  9.340  6.343  104.4                         2.78               -0.700
Er3Pt     7.029  9.285  6.334  103.3                         2.77               -0.706
Tm3Pt     7.020  9.223  6.324  102.4                         2.77               -0.709
Lu3Pt     6.916  9.126  6.344  100.1                         2.74               -0.710

* * *

PtG3 (I4/mmm), G = Zn, Cd and Hg

compound  a (Å)  c (Å)  shortest distance from G (Å)  formation energy (eV/atom)
PtZn3     3.746  7.968  2.65                          -0.441
PtCd3     4.100  8.524  2.90                          -0.251
PtHg3     4.104  8.809  2.90                          -0.002

* * *

GPt3 (Pm-3m), G = Ce, Gd, Tb, Ho, Er and Yb

- CePt3: a 4.115 Å, volume per formula unit 69.7 Å³, formation energy -0.954 eV/atom
- GdPt3: a 4.085 Å, volume per formula unit 68.2 Å³, formation energy -0.940 eV/atom
- TbPt3: a 4.073 Å, volume per formula unit 67.6 Å³, formation energy -0.980 eV/atom
- HoPt3: a 4.055 Å, volume per formula unit 66.7 Å³, formation energy -1.019 eV/atom
- ErPt3: a 4.047 Å, volume per formula unit 66.3 Å³, formation energy -1.031 eV/atom
- YbPt3: a 4.031 Å, volume per formula unit 65.5 Å³, formation energy -0.851 eV/atom

* * *

X3Pt2 (R-3), X = La, Ce, Pr, Nd and Eu (±1.2 kcal/mol per atom)

compound: La3Pt2, Ce3Pt2, Pr3Pt2, Nd3Pt2, Eu3Pt2
a (Å): 9.064, 8.911, 8.892, 8.844, 9.036
c (Å): 17.308, 17.070, 16.961, 16.877, 17.367
volume per formula unit (Å³): 136.8, 130.4, 129.0, 127.0, 136.4
X–Pt distance (Å): 2.98, 2.93, 2.93, 2.91, 2.98
formation energy from the elements (kcal/mol): -100, -106, -107, -109, -87